## Relaxed crystal structures (calculated, machine-learned potential, ±0.7 kcal/mol per atom)

### KPO3
Space group C2/m (No. 12), 20 atoms in the conventional cell
Cell: a = 9.689 Å, b = 7.391 Å, c = 4.075 Å, β = 90.80 °
K ×4 at 0.1921 0.0000 0.1615; neighbours 10 O at 2.70–3.40 Å
P ×4 at 0.5000 0.1624 0.5000; neighbours 4 O at 1.48–1.64 Å, 1 P at 2.40 Å
O ×4 at 0.4219 0.0000 0.7002; neighbours 2 P at 1.64 Å, 2 K at 2.93–3.10 Å
O ×8 at 0.8977 0.2355 0.3008; neighbours 1 P at 1.48 Å, 4 K at 2.70–3.40 Å
Volume 73.0 Å³ per formula unit, formation energy -287 kcal/mol

### K3PO5
Space group Fmm2 (No. 42), 72 atoms in the conventional cell
Cell: a = 10.218 Å, b = 10.268 Å, c = 11.324 Å
K ×8 at 0.2500 0.2500 0.2547; neighbours 10 O at 2.81–3.14 Å
K ×8 at 0.6925 0.0000 0.4979; neighbours 8 O at 2.64–2.97 Å
K ×8 at 0.5000 0.3160 0.4970; neighbours 8 O at 2.65–2.97 Å
P ×4 at 0.5000 0.0000 0.2626; neighbours 4 O at 1.51–1.57 Å
P ×4 at 0.5000 0.5000 0.2545; neighbours 4 O at 1.51–1.57 Å
O ×8 at 0.7500 0.2500 0.0065; neighbours 6 K at 2.64–2.85 Å
O ×8 at 0.6229 0.5000 0.3282; neighbours 1 P at 1.51 Å, 5 K at 2.69–2.99 Å
O ×8 at 0.3923 0.0000 0.1643; neighbours 1 P at 1.57 Å, 5 K at 2.78–3.12 Å
O ×8 at 0.5000 0.8775 0.3362; neighbours 1 P at 1.51 Å, 5 K at 2.69–3.02 Å
O ×8 at 0.5000 0.3922 0.1566; neighbours 1 P at 1.57 Å, 5 K at 2.80–3.14 Å
Volume 148.5 Å³ per formula unit, formation energy -398 kcal/mol

### K2PO4
Space group P2_1/c (No. 14), 28 atoms in the conventional cell
Cell: a = 5.854 Å, b = 10.122 Å, c = 7.291 Å, β = 99.51 °
K ×4 at 0.2484 0.9161 0.6715; neighbours 9 O at 2.69–3.12 Å
K ×4 at 0.7368 0.7692 0.9731; neighbours 8 O at 2.64–2.90 Å
P ×4 at 0.2234 0.9236 0.2198; neighbours 4 O at 1.51–1.69 Å
O ×4 at 0.9577 0.1561 0.7047; neighbours 1 P at 1.51 Å, 5 K at 2.64–3.09 Å
O ×4 at 0.2768 0.0533 0.3201; neighbours 1 P at 1.51 Å, 5 K at 2.66–3.10 Å
O ×4 at 0.1074 0.5378 0.4990; neighbours 1 O at 1.47 Å, 1 P at 1.69 Å, 3 K at 2.69–2.90 Å
O ×4 at 0.5686 0.1528 0.8179; neighbours 1 P at 1.51 Å, 4 K at 2.65–3.12 Å
Volume 106.5 Å³ per formula unit, formation energy -378 kcal/mol